Crystal structures (calculated, ±1.5 kcal/mol per atom)

U2BiSb2
Space group P4/mmm (No. 123), 5 atoms in the conventional cell
Cell: a = 3.933 Å, c = 9.593 Å
U ×2 at 0.0000 0.0000 0.2003; neighbours 4 Sb at 3.14 Å, 4 Bi at 3.38 Å, 5 U at 3.84–3.93 Å
Bi ×1 at 0.5000 0.5000 0.0000; neighbours 2 Sb at 3.37 Å, 8 U at 3.38 Å
Sb ×2 at 0.5000 0.5000 0.6487; neighbours 1 Sb at 2.85 Å, 4 U at 3.14 Å, 1 Bi at 3.37 Å
Volume 148.4 Å³ per formula unit, formation energy -36 kcal/mol

Sc5Bi3
Space group Pnma (No. 62), 32 atoms in the conventional cell
Cell: a = 11.174 Å, b = 8.861 Å, c = 7.735 Å
Sc ×8 at 0.4359 0.0649 0.1931; neighbours 5 Bi at 2.91–3.31 Å, 9 Sc at 3.09–4.25 Å
Sc ×4 at 0.2304 0.7500 0.3231; neighbours 6 Bi at 2.93–3.22 Å, 8 Sc at 3.31–4.04 Å
Sc ×4 at 0.5059 0.7500 0.4798; neighbours 5 Bi at 2.96–3.02 Å, 8 Sc at 3.09–3.69 Å
Sc ×4 at 0.7123 0.2500 0.1615; neighbours 5 Bi at 2.90–3.14 Å, 10 Sc at 3.19–4.25 Å
Bi ×8 at 0.1757 0.4909 0.0636; neighbours 9 Sc at 3.00–3.31 Å
Bi ×4 at 0.9738 0.7500 0.4001; neighbours 8 Sc at 2.90–3.22 Å
Volume 191.5 Å³ per formula unit, formation energy -131 kcal/mol

BiSe
Space group P2_1/c (No. 14), 8 atoms in the conventional cell
Cell: a = 5.789 Å, b = 7.194 Å, c = 8.230 Å, β = 134.52 °
Bi ×4 at 0.3704 0.8143 0.3710; neighbours 5 Se at 2.72–3.58 Å
Se ×4 at 0.7904 0.8424 0.2927; neighbours 5 Bi at 2.72–3.58 Å
Volume 61.1 Å³ per formula unit, formation energy -8 kcal/mol

Bi2Se3
Space group Pnma (No. 62), 20 atoms in the conventional cell
Cell: a = 11.812 Å, b = 4.091 Å, c = 11.528 Å
Bi ×4 at 0.8453 0.7500 0.9597; neighbours 7 Se at 2.70–3.45 Å
Bi ×4 at 0.5167 0.7500 0.1707; neighbours 7 Se at 2.79–3.53 Å
Se ×4 at 0.7188 0.7500 0.3010; neighbours 4 Bi at 2.82–3.53 Å
Se ×4 at 0.3712 0.7500 0.9471; neighbours 5 Bi at 2.79–3.45 Å
Se ×4 at 0.0552 0.7500 0.8661; neighbours 5 Bi at 2.70–3.16 Å
Volume 139.3 Å³ per formula unit, formation energy -35 kcal/mol